## Relaxed crystal structures (computed, ±0.03 eV/atom)

LiHg2Cr4O8
Space group C2 (No. 5), 30 atoms in the conventional cell
Cell: a = 10.226 Å, b = 5.954 Å, c = 6.236 Å, β = 118.82 °
Li ×2 at 0.5000 0.9497 0.5000
Cr ×4 at 0.2493 0.2390 0.4987
Cr ×2 at 0.5000 0.4901 0.5000
Cr ×2 at 0.0000 0.0016 0.0000
Hg ×4 at 0.6437 0.0209 0.9502
O ×4 at 0.7820 0.9879 0.3235
O ×4 at 0.2804 0.9901 0.3220
O ×4 at 0.5284 0.2742 0.2758
O ×4 at 0.5268 0.7166 0.2819
Volume 166.3 Å³ per formula unit, formation energy -1.724 eV/atom

MgHg2Cr2O8
Space group Amm2 (No. 38), 26 atoms in the conventional cell
Cell: a = 6.538 Å, b = 5.925 Å, c = 9.205 Å
Mg ×2 at 0.0000 0.0000 0.6544
Cr ×2 at 0.5000 0.0000 0.6414
Cr ×2 at 0.0000 0.0000 0.3516
Hg ×4 at 0.2504 0.0000 0.9948
O ×4 at 0.0000 0.2218 0.4914
O ×4 at 0.5000 0.7646 0.5382
O ×4 at 0.7898 0.0000 0.2584
O ×4 at 0.2757 0.0000 0.7434
Volume 178.3 Å³ per formula unit, formation energy -1.451 eV/atom

MgHg2Cr2O8
Space group P1 (No. 1), 13 atoms in the conventional cell
Cell: a = 5.263 Å, b = 5.460 Å, c = 7.162 Å, α = 90.82 °, β = 99.93 °, γ = 115.31 °
Mg ×1 at 0.6029 0.8836 0.8436
Cr ×1 at 0.9839 0.5221 0.7147
Cr ×1 at 0.9056 0.4174 0.2358
Hg ×1 at 0.2297 0.0877 0.4541
Hg ×1 at 0.2795 0.1959 0.9533
O ×1 at 0.2105 0.3627 0.2732
O ×1 at 0.7343 0.5875 0.7750
O ×1 at 0.9254 0.1624 0.7447
O ×1 at 0.9399 0.7140 0.1779
O ×1 at 0.6388 0.1455 0.0721
O ×1 at 0.2672 0.8246 0.6339
O ×1 at 0.2548 0.6077 0.9184
O ×1 at 0.8025 0.3765 0.4533
Volume 182.4 Å³ per formula unit, formation energy -1.463 eV/atom

MgHg2Cr2O8
Space group P1 (No. 1), 13 atoms in the conventional cell
Cell: a = 3.792 Å, b = 5.540 Å, c = 8.053 Å, α = 79.77 °, β = 77.51 °, γ = 78.04 °
Mg ×1 at 0.2844 0.3666 0.0728
Cr ×1 at 0.6327 0.5818 0.2932
Cr ×1 at 0.5359 0.4754 0.6910
Hg ×1 at 0.0243 0.0200 0.4914
Hg ×1 at 0.8758 0.9223 0.8752
O ×1 at 0.9526 0.4771 0.6904
O ×1 at 0.1040 0.5392 0.3008
O ×1 at 0.5376 0.8622 0.1912
O ×1 at 0.4435 0.1969 0.8581
O ×1 at 0.3153 0.6543 0.8755
O ×1 at 0.5814 0.2960 0.5036
O ×1 at 0.7529 0.3638 0.1411
O ×1 at 0.4597 0.7443 0.5156
Volume 160.0 Å³ per formula unit, formation energy -1.510 eV/atom